# Crystal structures (calculated, machine-learned potential, ±1.2 kcal/mol per atom)

TiCrAg
Space group F-43m (No. 216), 12 atoms in the conventional cell
Cell: a = 6.097 Å
Ti ×4 at 0.2500 0.7500 0.7500; neighbours 4 Cr at 2.64 Å, 6 Ag at 3.05 Å
Cr ×4 at 0.5000 0.5000 0.5000; neighbours 4 Ti at 2.64 Å, 4 Ag at 2.64 Å
Ag ×4 at 0.7500 0.2500 0.2500; neighbours 4 Cr at 2.64 Å, 6 Ti at 3.05 Å
Volume 56.7 Å³ per formula unit, formation energy 65 kcal/mol
Same arrangement of atoms: ZrNiSn, HfRhBi, TiRhGa, AuCdSb

---

NaMgNiO2
Space group R3m (No. 160), 15 atoms in the conventional cell
Cell: a = 3.088 Å, c = 22.548 Å
Na ×3 at 0.3333 0.6667 0.1363; neighbours 6 O at 2.36–2.44 Å
Mg ×3 at 0.6667 0.3333 0.2438; neighbours 3 O at 1.94 Å
Ni ×3 at 0.0000 0.0000 0.0324; neighbours 3 O at 1.95 Å
O ×3 at 0.0000 0.0000 0.2104; neighbours 3 Mg at 1.94 Å, 3 Na at 2.44 Å
O ×3 at 0.6667 0.3333 0.0676; neighbours 3 Ni at 1.95 Å, 3 Na at 2.36 Å
Volume 62.1 Å³ per formula unit, formation energy -181 kcal/mol
Same arrangement of atoms: NaMgCoO2

---

Li2NiTi3O8
Space group R3 (No. 146), 42 atoms in the conventional cell
Cell: a = 5.897 Å, c = 14.459 Å
Li ×3 at 0.0000 0.0000 0.1204; neighbours 4 O at 1.96–2.03 Å
Li ×3 at 0.3333 0.6667 0.1676; neighbours 6 O at 2.07–2.09 Å
Ti ×9 at 0.4674 0.9943 0.0014; neighbours 6 O at 1.81–2.10 Å
Ni ×3 at 0.6667 0.3333 0.2135; neighbours 4 O at 1.94–2.04 Å
O ×3 at 0.0000 0.0000 0.2609; neighbours 3 Ti at 1.99 Å, 1 Li at 2.03 Å
O ×3 at 0.6667 0.3333 0.0723; neighbours 3 Ti at 2.02 Å, 1 Ni at 2.04 Å
O ×9 at 0.1768 0.8176 0.0718; neighbours 2 Ti at 1.81–2.03 Å, 2 Li at 1.96–2.09 Å
O ×9 at 0.4902 0.9772 0.2599; neighbours 2 Ti at 1.87–2.10 Å, 1 Ni at 1.94 Å, 1 Li at 2.07 Å
Volume 145.1 Å³ per formula unit, formation energy -893 kcal/mol
Same arrangement of atoms: Li2MnTi3O8, Li2CoTi3O8, Li2MnV3O8

---

CaMg14Fe
Space group P-6m2 (No. 187), 16 atoms in the conventional cell
Cell: a = 6.426 Å, c = 10.219 Å
Ca ×1 at 0.0000 0.0000 0.0000; neighbours 12 Mg at 3.21–3.29 Å
Mg ×3 at 0.0112 0.5056 0.0000; neighbours 10 Mg at 3.10–3.32 Å, 2 Ca at 3.21 Å
Mg ×3 at 0.9924 0.4962 0.5000; neighbours 10 Mg at 3.04–3.29 Å, 2 Fe at 3.21 Å
Mg ×6 at 0.1633 0.8367 0.2679; neighbours 1 Fe at 2.99 Å, 10 Mg at 3.04–3.30 Å, 1 Ca at 3.29 Å
Mg ×2 at 0.6667 0.3333 0.2409; neighbours 12 Mg at 3.12–3.22 Å
Fe ×1 at 0.0000 0.0000 0.5000; neighbours 12 Mg at 2.99–3.21 Å
Volume 365.4 Å³ per formula unit, formation energy 34 kcal/mol
Same arrangement of atoms: CaMg14Ce, Mg14HfBi, NaMg14Sn, Mg14YAl

---

Li3YN6O18
Space group P2_1/c (No. 14), 112 atoms in the conventional cell
Cell: a = 7.676 Å, b = 7.437 Å, c = 24.519 Å, β = 105.55 °
Li ×4 at 0.5120 0.8481 0.8663; neighbours 5 O at 1.95–2.26 Å
Li ×4 at 0.7600 0.5698 0.7634; neighbours 4 O at 1.91–2.02 Å
Li ×4 at 0.7186 0.2937 0.9738; neighbours 5 O at 1.99–2.38 Å
Y ×4 at 0.1406 0.3065 0.8892; neighbours 10 O at 2.40–2.53 Å
N ×4 at 0.4876 0.8082 0.7638; neighbours 3 O at 1.22–1.27 Å
N ×4 at 0.0354 0.3050 0.7683; neighbours 3 O at 1.20–1.28 Å
N ×4 at 0.6920 0.4880 0.5540; neighbours 3 O at 1.23–1.26 Å
N ×4 at 0.9599 0.1311 0.5643; neighbours 3 O at 1.21–1.30 Å
N ×4 at 0.8211 0.1146 0.8926; neighbours 3 O at 1.22–1.28 Å
N ×4 at 0.5373 0.0172 0.5976; neighbours 3 O at 1.22–1.28 Å
O ×4 at 0.9599 0.4027 0.7980; neighbours 1 N at 1.27 Å, 1 Li at 1.98 Å, 1 Y at 2.40 Å
O ×4 at 0.6823 0.5174 0.6039; neighbours 1 N at 1.26 Å, 1 Li at 2.22 Å, 1 Y at 2.53 Å
O ×4 at 0.7744 0.6022 0.5325; neighbours 1 N at 1.26 Å, 1 Y at 2.40 Å
O ×4 at 0.9910 0.3026 0.7174; neighbours 1 N at 1.20 Å
O ×4 at 0.9937 0.2700 0.5434; neighbours 1 N at 1.21 Å, 1 Li at 2.38 Å
O ×4 at 0.6842 0.0572 0.6328; neighbours 1 N at 1.26 Å, 1 Y at 2.44 Å
O ×4 at 0.6231 0.3530 0.5282; neighbours 1 N at 1.23 Å, 1 Li at 2.01 Å
O ×4 at 0.5446 0.3008 0.7878; neighbours 1 N at 1.22 Å
O ×4 at 0.5328 0.6337 0.0724; neighbours 1 N at 1.28 Å, 1 Li at 2.03 Å, 1 Y at 2.47 Å
O ×4 at 0.6891 0.0353 0.8988; neighbours 1 N at 1.22 Å, 1 Li at 1.96 Å
O ×4 at 0.8365 0.0233 0.5350; neighbours 1 N at 1.30 Å, 1 Li at 2.05 Å, 1 Y at 2.43 Å
O ×4 at 0.0343 0.0825 0.6136; neighbours 1 N at 1.24 Å, 1 Y at 2.44 Å
O ×4 at 0.1651 0.2084 0.7973; neighbours 1 N at 1.28 Å, 1 Li at 2.02 Å, 1 Y at 2.42 Å
O ×4 at 0.5931 0.6169 0.9128; neighbours 1 N at 1.22 Å, 1 Li at 2.07 Å
O ×4 at 0.9138 0.0650 0.8606; neighbours 1 N at 1.25 Å, 1 Y at 2.47 Å
O ×4 at 0.8721 0.2591 0.9206; neighbours 1 N at 1.28 Å, 1 Li at 1.99 Å, 1 Y at 2.41 Å
O ×4 at 0.6053 0.4071 0.7125; neighbours 1 N at 1.27 Å, 2 Li at 1.91–1.95 Å
O ×4 at 0.6125 0.7202 0.7966; neighbours 1 N at 1.26 Å, 2 Li at 1.92–2.26 Å
Volume 337.1 Å³ per formula unit, formation energy -659 kcal/mol

---

PrRu2SiC
Space group Cmcm (No. 63), 20 atoms in the conventional cell
Cell: a = 3.904 Å, b = 11.054 Å, c = 7.149 Å
Pr ×4 at 0.0000 0.4500 0.7500; neighbours 4 C at 2.70 Å, 3 Si at 3.08–3.13 Å, 10 Ru at 3.21–3.43 Å, 4 Pr at 3.74–3.90 Å
Si ×4 at 0.5000 0.2289 0.7500; neighbours 6 Ru at 2.49 Å, 3 Pr at 3.08–3.13 Å
Ru ×8 at 0.0000 0.1655 0.5583; neighbours 1 C at 1.88 Å, 3 Si at 2.49 Å, 3 Ru at 2.74–2.83 Å, 5 Pr at 3.21–3.43 Å
C ×4 at 0.5000 0.5000 0.5000; neighbours 2 Ru at 1.88 Å, 4 Pr at 2.70 Å
Volume 77.1 Å³ per formula unit, formation energy -66 kcal/mol

---

CsSrCl3
Space group Pm-3m (No. 221), 5 atoms in the conventional cell
Cell: a = 5.611 Å
Cs ×1 at 0.5000 0.5000 0.5000; neighbours 12 Cl at 3.97 Å
Sr ×1 at 0.0000 0.0000 0.0000; neighbours 6 Cl at 2.81 Å
Cl ×3 at 0.5000 0.0000 0.0000; neighbours 2 Sr at 2.81 Å, 4 Cs at 3.97 Å
Volume 176.6 Å³ per formula unit, formation energy -305 kcal/mol
Same arrangement of atoms: RbMoO3, CsScBr3, KNpO3, MgNiH3

---

Pd5Bi2
Space group C2/m (No. 12), 28 atoms in the conventional cell
Cell: a = 14.072 Å, b = 5.764 Å, c = 6.689 Å, β = 117.17 °
Bi ×4 at 0.4002 0.0000 0.0962; neighbours 10 Pd at 2.77–2.89 Å, 1 Bi at 3.59 Å
Bi ×4 at 0.1312 0.0000 0.3587; neighbours 11 Pd at 2.76–3.02 Å
Pd ×8 at 0.2261 0.7516 0.7643; neighbours 4 Bi at 2.77–2.88 Å, 8 Pd at 2.85–2.91 Å
Pd ×4 at 0.0000 0.7497 0.5000; neighbours 4 Bi at 2.81–2.82 Å, 8 Pd at 2.84–2.89 Å
Pd ×4 at 0.4078 0.5000 0.0845; neighbours 4 Bi at 2.76–2.89 Å, 7 Pd at 2.86–3.27 Å
Pd ×4 at 0.1298 0.5000 0.3500; neighbours 5 Bi at 2.82–3.02 Å, 6 Pd at 2.84–2.86 Å
Volume 120.7 Å³ per formula unit, formation energy -50 kcal/mol